Crystal structures (calculated, ±0.05 eV per atom)

### MnH6PNO5
Space group Pmn2_1 (No. 31), 28 atoms in the conventional cell
Cell: a = 5.690 Å, b = 8.824 Å, c = 4.838 Å
Mn ×2; neighbours 6 O at 2.10–2.28 Å
P ×2; neighbours 4 O at 1.52–1.56 Å
H ×2; neighbours 1 N at 1.04 Å
H ×2; neighbours 1 N at 1.04 Å
H ×4; neighbours 1 N at 1.02 Å
H ×4; neighbours 1 O at 0.97 Å
N ×2; neighbours 4 H at 1.02–1.04 Å
O ×2; neighbours 1 P at 1.52 Å, 1 Mn at 2.10 Å
O ×2; neighbours 1 P at 1.53 Å
O ×2; neighbours 2 H at 0.97 Å, 1 Mn at 2.26 Å
O ×4; neighbours 1 P at 1.56 Å, 2 Mn at 2.11–2.28 Å
Volume 121.5 Å³ per formula unit, formation energy -20.77 eV per formula unit

---

### NiTiO3
Space group R3c (No. 161), 30 atoms in the conventional cell
Cell: a = 5.003 Å, c = 13.741 Å
Ti ×6; neighbours 6 O at 1.85–2.12 Å
Ni ×6; neighbours 6 O at 2.03–2.08 Å
O ×18; neighbours 2 Ti at 1.85–2.12 Å, 2 Ni at 2.03–2.08 Å
Volume 49.6 Å³ per formula unit, formation energy -12.43 eV per formula unit

---

### AsF3
Space group Pna2_1 (No. 33), 16 atoms in the conventional cell
Cell: a = 6.861 Å, b = 5.118 Å, c = 7.215 Å
As ×4; neighbours 3 F at 1.73 Å
F ×4; neighbours 1 As at 1.73 Å
F ×4; neighbours 1 As at 1.73 Å
F ×4; neighbours 1 As at 1.73 Å
Volume 63.3 Å³ per formula unit, formation energy -9.01 eV per formula unit

---

### Li2FeCPO7
Space group P-1 (No. 2), 48 atoms in the conventional cell
Cell: a = 4.949 Å, b = 8.310 Å, c = 12.564 Å, α = 94.76 °, β = 93.94 °, γ = 95.43 °
Li ×2; neighbours 4 O at 1.90–2.05 Å
Li ×2; neighbours 3 O at 1.91–1.96 Å
Li ×2; neighbours 4 O at 1.92–2.10 Å
Li ×2; neighbours 5 O at 1.91–2.47 Å
Fe ×2; neighbours 6 O at 1.91–2.14 Å
Fe ×2; neighbours 6 O at 1.95–2.05 Å
P ×2; neighbours 4 O at 1.51–1.54 Å
P ×2; neighbours 4 O at 1.52–1.55 Å
C ×2; neighbours 3 O at 1.26–1.30 Å
C ×2; neighbours 3 O at 1.25–1.33 Å
O ×2; neighbours 1 C at 1.30 Å, 1 Li at 1.91 Å, 1 Fe at 2.14 Å
O ×2; neighbours 1 P at 1.51 Å, 1 Fe at 1.91 Å
O ×2; neighbours 1 P at 1.54 Å, 1 Li at 2.01 Å, 1 Fe at 2.02 Å
O ×2; neighbours 1 C at 1.28 Å, 1 Fe at 2.05 Å, 1 Li at 2.47 Å
O ×2; neighbours 1 P at 1.55 Å, 1 Fe at 1.95 Å, 1 Li at 1.97 Å
O ×2; neighbours 1 P at 1.53 Å, 1 Li at 1.92 Å, 1 Fe at 2.03 Å
O ×2; neighbours 1 P at 1.54 Å, 1 Li at 1.92 Å, 1 Fe at 1.98 Å
O ×2; neighbours 1 C at 1.26 Å, 2 Li at 1.92–1.96 Å
O ×2; neighbours 1 P at 1.52 Å, 1 Fe at 2.01 Å, 1 Li at 2.06 Å
O ×2; neighbours 1 C at 1.25 Å, 2 Li at 1.90 Å
O ×2; neighbours 1 P at 1.54 Å, 1 Fe at 1.97 Å, 1 Li at 2.10 Å
O ×2; neighbours 1 C at 1.29 Å, 1 Li at 1.92 Å, 1 Fe at 2.05 Å
O ×2; neighbours 1 P at 1.55 Å, 1 Fe at 1.97 Å, 1 Li at 2.05 Å
O ×2; neighbours 1 C at 1.33 Å, 2 Li at 1.98–2.06 Å, 1 Fe at 2.05 Å
Volume 127.8 Å³ per formula unit, formation energy -25.99 eV per formula unit

---

### MgPr2Mo4O12
Space group Pm (No. 6), 19 atoms in the conventional cell
Cell: a = 5.377 Å, b = 7.738 Å, c = 5.503 Å, β = 90.95 °
Pr ×1; neighbours 12 O at 2.34–3.35 Å
Pr ×1; neighbours 10 O at 2.34–3.07 Å
Mg ×1; neighbours 8 O at 2.11–2.58 Å
Mo ×2; neighbours 6 O at 1.94–2.07 Å
Mo ×2; neighbours 6 O at 1.92–2.08 Å
O ×1; neighbours 2 Mo at 1.94 Å, 2 Pr at 2.40–3.00 Å
O ×2; neighbours 2 Mo at 1.98–2.00 Å, 1 Pr at 2.36 Å, 1 Mg at 2.55 Å
O ×2; neighbours 2 Mo at 2.07 Å, 1 Mg at 2.20 Å, 2 Pr at 2.63–2.74 Å
O ×1; neighbours 2 Mo at 1.92 Å, 2 Pr at 2.49–3.07 Å
O ×1; neighbours 2 Mo at 2.05 Å, 1 Mg at 2.21 Å, 2 Pr at 2.34–3.16 Å
O ×2; neighbours 2 Mo at 1.97 Å, 2 Pr at 2.34–3.35 Å, 1 Mg at 2.58 Å
O ×2; neighbours 2 Mo at 1.94 Å, 2 Pr at 2.64–2.66 Å
O ×1; neighbours 2 Mo at 2.06 Å, 1 Mg at 2.11 Å, 2 Pr at 2.48–3.19 Å
Volume 228.9 Å³ per formula unit, formation energy -47.00 eV per formula unit

---

### GaN
Space group P6_3mc (No. 186), 4 atoms in the conventional cell
Cell: a = 3.181 Å, c = 5.175 Å
Ga ×2; neighbours 4 N at 1.94 Å
N ×2; neighbours 4 Ga at 1.94 Å
Volume 22.7 Å³ per formula unit, formation energy -1.37 eV per formula unit